Relaxed crystal structure (computed, from a machine-learned potential, ±0.03 eV/atom)

CaW2O4
Space group P1 (No. 1), 14 atoms in the conventional cell
Cell: a = 5.532 Å, b = 5.764 Å, c = 6.978 Å, α = 113.53 °, β = 94.05 °, γ = 112.41 °
Ca ×1; neighbours 5 O at 2.15–3.12 Å
Ca ×1; neighbours 6 O at 2.25–2.41 Å
W ×1; neighbours 4 O at 1.94–2.40 Å, 2 W at 2.60–2.64 Å
W ×1; neighbours 6 O at 2.05–2.22 Å, 3 W at 2.54–2.79 Å
W ×1; neighbours 6 O at 2.03–2.19 Å, 2 W at 2.54 Å
W ×1; neighbours 6 O at 2.05–2.22 Å, 3 W at 2.54–2.79 Å
O ×1; neighbours 3 W at 1.96–2.17 Å, 1 Ca at 2.33 Å
O ×1; neighbours 3 W at 1.94–2.22 Å, 1 Ca at 2.41 Å
O ×1; neighbours 3 W at 1.96–2.15 Å, 1 Ca at 2.29 Å
O ×1; neighbours 3 W at 2.08–2.13 Å, 1 Ca at 3.12 Å
O ×1; neighbours 4 W at 2.12–2.40 Å, 1 Ca at 2.30 Å
O ×1; neighbours 2 W at 2.05 Å, 2 Ca at 2.15–2.25 Å
O ×1; neighbours 2 W at 2.11 Å, 2 Ca at 2.18–2.28 Å
O ×1; neighbours 2 W at 2.03–2.05 Å, 2 Ca at 2.16–2.29 Å
Volume 91.0 Å³ per formula unit, formation energy −1.962 eV/atom

---

Relaxed crystal structures (±0.05 eV/atom)

### K2MoS2O2
Space group C2/c (No. 15), 28 atoms in the conventional cell
Cell: a = 11.045 Å, b = 7.009 Å, c = 9.556 Å, β = 121.32 °
K ×8 at 0.7905 0.5522 0.1662; neighbours 3 O at 2.74–2.82 Å, 5 S at 3.26–3.49 Å
Mo ×4 at 0.5000 0.5726 0.2500; neighbours 2 O at 1.75 Å, 2 S at 2.21 Å
S ×8 at 0.0178 0.2605 0.4461; neighbours 1 Mo at 2.21 Å, 5 K at 3.26–3.49 Å
O ×8 at 0.8469 0.9329 0.1699; neighbours 1 Mo at 1.75 Å, 3 K at 2.74–2.82 Å
Volume 158.0 Å³ per formula unit, formation energy -1.622 eV/atom

---

### Cu3TaNbO8
Space group P1 (No. 1), 13 atoms in the conventional cell
Cell: a = 5.172 Å, b = 5.448 Å, c = 5.989 Å, α = 73.00 °, β = 83.39 °, γ = 65.93 °
Ta ×1 at 0.7768 0.4629 0.3498; neighbours 6 O at 1.85–2.26 Å
Nb ×1 at 0.2224 0.5383 0.6522; neighbours 6 O at 1.84–2.29 Å
Cu ×1 at 0.9988 0.0013 0.9998; neighbours 4 O at 1.91–1.96 Å
Cu ×1 at 0.5400 0.9273 0.7629; neighbours 5 O at 1.94–2.22 Å
Cu ×1 at 0.4601 0.0743 0.2359; neighbours 5 O at 1.93–2.21 Å
O ×1 at 0.7616 0.7976 0.0994; neighbours 3 Cu at 1.91–2.22 Å, 1 Ta at 1.97 Å
O ×1 at 0.2387 0.2025 0.9001; neighbours 3 Cu at 1.91–2.21 Å, 1 Nb at 1.97 Å
O ×1 at 0.7354 0.2572 0.1687; neighbours 1 Ta at 1.85 Å, 2 Cu at 1.94–1.99 Å
O ×1 at 0.2640 0.7436 0.8304; neighbours 1 Nb at 1.84 Å, 2 Cu at 1.96–2.00 Å
O ×1 at 0.8271 0.6890 0.5933; neighbours 1 Nb at 1.90 Å, 1 Cu at 1.94 Å, 1 Ta at 2.26 Å
O ×1 at 0.1735 0.3083 0.4059; neighbours 1 Ta at 1.90 Å, 1 Cu at 1.93 Å, 1 Nb at 2.29 Å
O ×1 at 0.6418 0.2601 0.6363; neighbours 1 Ta at 1.97 Å, 1 Cu at 2.01 Å, 1 Nb at 2.09 Å
O ×1 at 0.3598 0.7376 0.3653; neighbours 1 Nb at 1.97 Å, 1 Cu at 2.02 Å, 1 Ta at 2.07 Å
Volume 147.3 Å³ per formula unit, formation energy -1.963 eV/atom

---

### Li25Sr5La7Bi8O48
Space group P1 (No. 1), 93 atoms in the conventional cell
Cell: a = 11.290 Å, b = 11.307 Å, c = 11.316 Å, α = 108.64 °, β = 109.20 °, γ = 110.04 °
Sr: neighbours 7 to 8 O at 2.42–3.31 Å
Li: neighbours 3 to 5 O at 1.78–2.49 Å
La: neighbours 8 O at 2.38–2.81 Å
Bi: neighbours 6 O at 2.02–2.19 Å
O: neighbours 1 to 4 Li at 1.78–2.49 Å, 1 Bi at 2.02–2.19 Å, 0 to 2 La at 2.38–2.81 Å, 0 to 2 Sr at 2.42–3.31 Å
Volume 1119.0 Å³ per formula unit, formation energy -2.259 eV/atom

---

### Ca5Ir2N6
Space group C2/c (No. 15), 52 atoms in the conventional cell
Cell: a = 10.006 Å, b = 6.651 Å, c = 12.407 Å, β = 103.89 °
Ca ×4 at 0.0000 0.3603 0.2500; neighbours 6 N at 2.41–2.62 Å
Ca ×8 at 0.0545 0.7430 0.5005; neighbours 6 N at 2.50–3.07 Å
Ca ×8 at 0.6610 0.3725 0.2258; neighbours 5 N at 2.37–2.64 Å
Ir ×8 at 0.2672 0.5648 0.0529; neighbours 3 N at 1.81–1.94 Å
N ×8 at 0.1331 0.5357 0.1414; neighbours 1 Ir at 1.94 Å, 5 Ca at 2.41–2.63 Å
N ×8 at 0.7937 0.4692 0.0952; neighbours 1 Ir at 1.81 Å, 4 Ca at 2.42–3.07 Å
N ×8 at 0.4577 0.5362 0.1270; neighbours 1 Ir at 1.92 Å, 5 Ca at 2.37–2.64 Å
Volume 200.4 Å³ per formula unit, formation energy -0.414 eV/atom

---

### CaHgO2
Space group R-3m (No. 166), 12 atoms in the conventional cell
Cell: a = 3.571 Å, c = 18.605 Å
Ca ×3 at 0.6667 0.3333 0.8333; neighbours 6 O at 2.36 Å
Hg ×3 at 0.0000 0.0000 0.0000; neighbours 2 O at 1.95 Å
O ×6 at 0.0000 0.0000 0.8949; neighbours 1 Hg at 1.95 Å, 3 Ca at 2.36 Å
Volume 68.5 Å³ per formula unit, formation energy -1.976 eV/atom

---

### Cs4MgW2O8
Space group P1 (No. 1), 15 atoms in the conventional cell
Cell: a = 6.371 Å, b = 7.332 Å, c = 10.619 Å, α = 96.76 °, β = 104.12 °, γ = 115.73 °
Cs ×1 at 0.6690 0.1748 0.1840; neighbours 7 O at 3.04–3.31 Å
Cs ×1 at 0.6557 0.4685 0.7868; neighbours 7 O at 3.06–3.38 Å
Cs ×1 at 0.3583 0.5357 0.2058; neighbours 7 O at 3.01–3.31 Å
Cs ×1 at 0.3406 0.8181 0.8118; neighbours 7 O at 2.95–3.40 Å
Mg ×1 at 0.8151 0.0260 0.5518; neighbours 2 O at 2.24 Å
W ×1 at 0.9739 0.8211 0.1369; neighbours 4 O at 1.78 Å
W ×1 at 0.0320 0.1713 0.8488; neighbours 4 O at 1.77–1.81 Å
O ×1 at 0.1472 0.0893 0.2267; neighbours 1 W at 1.78 Å, 3 Cs at 3.01–3.31 Å
O ×1 at 0.0487 0.3168 0.7224; neighbours 1 W at 1.80 Å, 1 Mg at 2.25 Å, 3 Cs at 3.20–3.38 Å
O ×1 at 0.3316 0.2238 0.9430; neighbours 1 W at 1.77 Å, 4 Cs at 3.06–3.31 Å
O ×1 at 0.8700 0.2261 0.9479; neighbours 1 W at 1.77 Å, 4 Cs at 3.07–3.25 Å
O ×1 at 0.6745 0.7667 0.0344; neighbours 1 W at 1.79 Å, 4 Cs at 2.95–3.24 Å
O ×1 at 0.1310 0.7655 0.0318; neighbours 1 W at 1.79 Å, 4 Cs at 2.95–3.25 Å
O ×1 at 0.9344 0.6498 0.2446; neighbours 1 W at 1.78 Å, 3 Cs at 3.04–3.29 Å
O ×1 at 0.8520 0.9106 0.7374; neighbours 1 W at 1.81 Å, 1 Mg at 2.24 Å, 3 Cs at 3.09–3.40 Å
Volume 418.9 Å³ per formula unit, formation energy -2.070 eV/atom

---

### SBr2O
Space group Pca2_1 (No. 29), 32 atoms in the conventional cell
Cell: a = 11.429 Å, b = 3.998 Å, c = 18.053 Å
S ×4 at 0.7346 0.1059 0.8164; neighbours 1 O at 1.44 Å, 2 Br at 2.24–2.28 Å
S ×4 at 0.9822 0.6046 0.4809; neighbours 1 O at 1.45 Å, 2 Br at 2.25–2.28 Å
Br ×4 at 0.9114 0.3534 0.7967; neighbours 1 S at 2.28 Å
Br ×4 at 0.6942 0.9792 0.6982; neighbours 1 S at 2.24 Å
Br ×4 at 0.4450 0.5266 0.5995; neighbours 1 S at 2.25 Å
Br ×4 at 0.6591 0.1471 0.4990; neighbours 1 S at 2.28 Å
O ×4 at 0.8459 0.3665 0.3383; neighbours 1 S at 1.44 Å
O ×4 at 0.5991 0.8653 0.9602; neighbours 1 S at 1.45 Å
Volume 103.1 Å³ per formula unit, formation energy -0.433 eV/atom

---

### Mg14NbFe
Space group P-6m2 (No. 187), 16 atoms in the conventional cell
Cell: a = 6.254 Å, c = 9.902 Å
Mg ×3 at 0.9988 0.4994 0.0000; neighbours 10 Mg at 3.07–3.14 Å, 2 Fe at 3.13 Å
Mg ×3 at 0.0056 0.5028 0.5000; neighbours 10 Mg at 3.05–3.18 Å, 2 Nb at 3.13 Å
Mg ×6 at 0.1586 0.8414 0.2476; neighbours 10 Mg at 2.98–3.28 Å, 1 Fe at 2.99 Å, 1 Nb at 3.03 Å
Mg ×2 at 0.6667 0.3333 0.2545; neighbours 12 Mg at 3.05–3.13 Å
Nb ×1 at 0.0000 0.0000 0.5000; neighbours 12 Mg at 3.03–3.13 Å
Fe ×1 at 0.0000 0.0000 0.0000; neighbours 12 Mg at 2.99–3.13 Å
Volume 335.4 Å³ per formula unit, formation energy 0.146 eV/atom